## Crystal structure (computed, machine-learned potential, ±0.7 kcal/mol per atom)

Mn2FeWO6
Space group R3 (No. 146), 30 atoms in the conventional cell
Cell: a = 5.273 Å, c = 13.836 Å
Mn ×3 at 0.0000 0.0000 0.7843
Mn ×3 at 0.3333 0.6667 0.9452
Fe ×3 at 0.6667 0.3333 0.8350
W ×3 at 0.0000 0.0000 0.9967
O ×9 at 0.2983 0.2749 0.9033
O ×9 at 0.3740 0.9923 0.7308
Volume 111.1 Å³ per formula unit, formation energy -469 kcal/mol
Same arrangement of atoms: Mg2CoWO6, CaBi2SnO6, CaLu2GeO6, Mn2FeNbO6


## Crystal structure (±0.03 eV per atom)

### Y2MnFeO6
Space group P2_1/c (No. 14), 20 atoms in the conventional cell
Cell: a = 5.248 Å, b = 5.687 Å, c = 9.079 Å, β = 124.94 °
Y ×4; neighbours 9 O at 2.24–3.18 Å
Mn ×2; neighbours 6 O at 1.92–2.13 Å
Fe ×2; neighbours 6 O at 1.94–2.09 Å
O ×4; neighbours 1 Mn at 1.96 Å, 1 Fe at 2.09 Å, 3 Y at 2.29–2.58 Å
O ×4; neighbours 1 Fe at 1.94 Å, 1 Mn at 2.13 Å, 3 Y at 2.26–2.64 Å
O ×4; neighbours 1 Mn at 1.92 Å, 1 Fe at 2.01 Å, 3 Y at 2.24–3.18 Å
Volume 111.1 Å³ per formula unit, formation energy −29.77 eV per formula unit